## Crystal structures (calculated, machine-learned potential, ±0.05 eV per atom)

Na6Mn2C4AsO16
Space group C2/c (No. 15), 116 atoms in the conventional cell
Cell: a = 13.854 Å, b = 13.466 Å, c = 9.820 Å, β = 132.99 °
Na ×8 at 0.3365 0.5649 0.8526; neighbours 7 O at 2.33–2.92 Å
Na ×4 at 0.5000 0.5937 0.7500; neighbours 6 O at 2.35–2.45 Å
Na ×8 at 0.7581 0.1846 0.1712; neighbours 7 O at 2.32–3.03 Å
Na ×4 at 0.5000 0.1614 0.7500; neighbours 6 O at 2.28–2.54 Å
Mn ×4 at 0.5000 0.0000 0.0000; neighbours 6 O at 1.93–2.20 Å
Mn ×4 at 0.7500 0.2500 0.5000; neighbours 6 O at 2.16 Å
As ×4 at 0.5000 0.6239 0.2500; neighbours 4 O at 1.68 Å
C ×8 at 0.4966 0.2156 0.4308; neighbours 3 O at 1.26–1.31 Å
C ×8 at 0.1796 0.5288 0.4305; neighbours 3 O at 1.27–1.30 Å
O ×8 at 0.4138 0.7258 0.7958; neighbours 1 C at 1.27 Å, 1 Mn at 2.17 Å, 3 Na at 2.35–2.88 Å
O ×8 at 0.6196 0.2311 0.5472; neighbours 1 C at 1.26 Å, 1 Mn at 2.17 Å, 1 Na at 2.33 Å
O ×8 at 0.4488 0.1380 0.4494; neighbours 1 C at 1.31 Å, 1 Mn at 1.93 Å, 2 Na at 2.32–2.54 Å
O ×8 at 0.6256 0.6970 0.4226; neighbours 1 As at 1.69 Å, 4 Na at 2.34–2.59 Å
O ×8 at 0.2630 0.5931 0.4703; neighbours 1 C at 1.27 Å, 1 Mn at 2.16 Å, 2 Na at 2.45–2.92 Å
O ×8 at 0.1527 0.5246 0.5344; neighbours 1 C at 1.30 Å, 1 Mn at 1.93 Å, 2 Na at 2.39–3.03 Å
O ×8 at 0.4491 0.5520 0.3307; neighbours 1 As at 1.68 Å, 4 Na at 2.33–2.64 Å
O ×8 at 0.1272 0.4673 0.2978; neighbours 1 C at 1.27 Å, 1 Mn at 2.20 Å, 2 Na at 2.28–2.60 Å
Volume 335.0 Å³ per formula unit, formation energy -54.59 eV per formula unit

C3AsN3
Space group C2 (No. 5), 28 atoms in the conventional cell
Cell: a = 9.184 Å, b = 6.824 Å, c = 8.815 Å, β = 103.25 °
As ×4 at 0.7020 0.8455 0.2341; neighbours 3 C at 1.94 Å
C ×4 at 0.1076 0.9795 0.7503; neighbours 1 N at 1.16 Å, 1 As at 1.95 Å
C ×4 at 0.2775 0.2278 0.4378; neighbours 1 N at 1.16 Å, 1 As at 1.94 Å
C ×4 at 0.7235 0.1238 0.8644; neighbours 1 N at 1.16 Å, 1 As at 1.95 Å
N ×4 at 0.6889 0.1540 0.4410; neighbours 1 C at 1.16 Å
N ×4 at 0.4998 0.5691 0.2523; neighbours 1 C at 1.16 Å
N ×4 at 0.6888 0.9938 0.9328; neighbours 1 C at 1.16 Å
Volume 134.4 Å³ per formula unit, formation energy 4.63 eV per formula unit

Zn4C3As3N3O13
Space group P1 (No. 1), 52 atoms in the conventional cell
Cell: a = 7.448 Å, b = 7.608 Å, c = 13.659 Å, α = 89.98 °, β = 89.85 °, γ = 79.52 °
Zn ×1 at 0.7317 0.8741 0.1405; neighbours 5 O at 1.97–2.15 Å
Zn ×1 at 0.2693 0.1257 0.6395; neighbours 5 O at 1.97–2.15 Å
Zn ×1 at 0.8329 0.2827 0.1845; neighbours 3 O at 1.91–1.98 Å
Zn ×1 at 0.1674 0.7165 0.6843; neighbours 3 O at 1.91–1.98 Å
Zn ×1 at 0.7475 0.2191 0.9707; neighbours 4 O at 1.89–2.22 Å
Zn ×1 at 0.2539 0.7806 0.4703; neighbours 4 O at 1.89–2.21 Å
Zn ×1 at 0.0614 0.9414 0.0571; neighbours 1 N at 1.97 Å, 4 O at 1.99–2.12 Å
Zn ×1 at 0.9397 0.0584 0.5583; neighbours 1 N at 1.97 Å, 4 O at 1.99–2.12 Å
As ×1 at 0.9388 0.5359 0.0150; neighbours 3 O at 1.65–1.67 Å, 1 N at 1.83 Å
As ×1 at 0.0617 0.4637 0.5147; neighbours 3 O at 1.65–1.67 Å, 1 N at 1.83 Å
As ×1 at 0.9552 0.9624 0.3305; neighbours 4 O at 1.64–1.86 Å
As ×1 at 0.0434 0.0378 0.8295; neighbours 4 O at 1.64–1.86 Å
As ×1 at 0.3119 0.0432 0.2487; neighbours 4 O at 1.62–1.84 Å
As ×1 at 0.6867 0.9571 0.7487; neighbours 4 O at 1.62–1.84 Å
C ×1 at 0.5671 0.2877 0.5930; neighbours 1 N at 1.17 Å, 1 O at 1.22 Å
C ×1 at 0.4357 0.7129 0.0914; neighbours 1 N at 1.17 Å, 1 O at 1.22 Å
C ×1 at 0.3000 0.3735 0.9601; neighbours 1 O at 1.19 Å, 1 N at 1.19 Å
C ×1 at 0.7003 0.6264 0.4601; neighbours 1 O at 1.19 Å, 1 N at 1.19 Å
C ×1 at 0.5631 0.3672 0.2400; neighbours 1 N at 1.16 Å
C ×1 at 0.4366 0.6321 0.7400; neighbours 1 N at 1.16 Å
N ×1 at 0.7253 0.2481 0.5813; neighbours 1 C at 1.17 Å, 1 Zn at 1.97 Å
N ×1 at 0.2790 0.7539 0.0757; neighbours 1 C at 1.17 Å, 1 Zn at 1.97 Å
N ×1 at 0.1589 0.4752 0.9527; neighbours 1 C at 1.19 Å, 1 As at 1.83 Å
N ×1 at 0.8411 0.5241 0.4534; neighbours 1 C at 1.19 Å, 1 As at 1.83 Å
N ×1 at 0.4361 0.3292 0.2784; neighbours 1 C at 1.16 Å, 1 O at 1.31 Å
N ×1 at 0.5620 0.6715 0.7790; neighbours 1 C at 1.16 Å, 1 O at 1.31 Å
O ×1 at 0.8011 0.0944 0.0898; neighbours 4 Zn at 1.89–2.12 Å
O ×1 at 0.1996 0.9050 0.5895; neighbours 4 Zn at 1.89–2.12 Å
O ×1 at 0.5279 0.9584 0.2405; neighbours 1 As at 1.62 Å, 1 Zn at 2.05 Å
O ×1 at 0.4709 0.0428 0.7402; neighbours 1 As at 1.62 Å, 1 Zn at 2.05 Å
O ×1 at 0.5977 0.6697 0.1091; neighbours 1 C at 1.22 Å, 1 Zn at 2.04 Å
O ×1 at 0.4035 0.3295 0.6069; neighbours 1 C at 1.22 Å, 1 Zn at 2.04 Å
O ×1 at 0.9210 0.8228 0.2437; neighbours 1 As at 1.64 Å, 1 Zn at 1.98 Å
O ×1 at 0.0779 0.1766 0.7422; neighbours 1 As at 1.64 Å, 1 Zn at 1.98 Å
O ×1 at 0.9653 0.4489 0.1262; neighbours 1 As at 1.65 Å, 1 Zn at 1.91 Å
O ×1 at 0.0361 0.5499 0.6261; neighbours 1 As at 1.65 Å, 1 Zn at 1.91 Å
O ×1 at 0.3072 0.2540 0.3157; neighbours 1 N at 1.31 Å, 1 As at 1.84 Å
O ×1 at 0.6894 0.7476 0.8168; neighbours 1 N at 1.31 Å, 1 As at 1.84 Å
O ×1 at 0.8946 0.1792 0.3138; neighbours 1 As at 1.65 Å, 1 Zn at 1.95 Å
O ×1 at 0.1045 0.8208 0.8134; neighbours 1 As at 1.65 Å, 1 Zn at 1.95 Å
O ×1 at 0.7918 0.4530 0.9445; neighbours 1 As at 1.67 Å, 1 Zn at 1.90 Å
O ×1 at 0.2077 0.5478 0.4435; neighbours 1 As at 1.67 Å, 1 Zn at 1.90 Å
O ×1 at 0.2090 0.9313 0.3373; neighbours 2 As at 1.73–1.86 Å, 1 Zn at 2.14 Å
O ×1 at 0.7898 0.0690 0.8369; neighbours 2 As at 1.73–1.86 Å, 1 Zn at 2.15 Å
O ×1 at 0.4448 0.2780 0.9611; neighbours 1 C at 1.19 Å, 1 Zn at 2.22 Å
O ×1 at 0.5557 0.7224 0.4605; neighbours 1 C at 1.19 Å, 1 Zn at 2.21 Å
O ×1 at 0.1736 0.0992 0.1572; neighbours 1 As at 1.63 Å, 1 Zn at 2.09 Å
O ×1 at 0.8253 0.8986 0.6572; neighbours 1 As at 1.63 Å, 1 Zn at 2.10 Å
O ×1 at 0.8968 0.7590 0.0193; neighbours 1 As at 1.67 Å, 2 Zn at 2.08–2.15 Å
O ×1 at 0.1043 0.2406 0.5185; neighbours 1 As at 1.67 Å, 2 Zn at 2.08–2.15 Å
O ×1 at 0.9299 0.8966 0.4445; neighbours 1 As at 1.66 Å, 1 Zn at 1.99 Å
O ×1 at 0.0677 0.1045 0.9433; neighbours 1 As at 1.66 Å, 1 Zn at 1.99 Å
Volume 380.5 Å³ per formula unit, formation energy -25.42 eV per formula unit

Na5Ni2C4AsO16
Space group P-1 (No. 2), 56 atoms in the conventional cell
Cell: a = 9.350 Å, b = 9.402 Å, c = 9.505 Å, α = 62.69 °, β = 63.08 °, γ = 64.94 °
Na ×2 at 0.3111 0.4170 0.8602; neighbours 8 O at 2.18–2.92 Å
Na ×2 at 0.6468 0.5871 0.6850; neighbours 6 O at 2.31–2.73 Å
Na ×2 at 0.0751 0.2697 0.5801; neighbours 8 O at 2.27–3.02 Å
Na ×2 at 0.9189 0.9121 0.8750; neighbours 6 O at 2.17–2.71 Å
Na ×2 at 0.3309 0.8215 0.9076; neighbours 6 O at 2.37–2.76 Å
Ni ×1 at 0.5000 0.0000 0.5000; neighbours 6 O at 1.89–2.07 Å
Ni ×1 at 0.5000 0.5000 0.5000; neighbours 6 O at 2.05–2.09 Å
Ni ×1 at 0.0000 0.0000 0.5000; neighbours 6 O at 2.01–2.23 Å
Ni ×1 at 0.5000 0.0000 0.0000; neighbours 6 O at 1.90–2.05 Å
As ×2 at 0.0954 0.5788 0.1307; neighbours 4 O at 1.65–1.89 Å
C ×2 at 0.3547 0.1985 0.7127; neighbours 3 O at 1.27–1.30 Å
C ×2 at 0.7083 0.2240 0.7248; neighbours 3 O at 1.26–1.32 Å
C ×2 at 0.7114 0.2102 0.3731; neighbours 3 O at 1.26–1.31 Å
C ×2 at 0.7071 0.8658 0.7253; neighbours 3 O at 1.25–1.31 Å
O ×2 at 0.4193 0.8101 0.6269; neighbours 1 C at 1.31 Å, 1 Ni at 1.89 Å, 2 Na at 2.33–2.45 Å
O ×2 at 0.5957 0.3620 0.6965; neighbours 1 C at 1.28 Å, 1 Ni at 2.07 Å, 2 Na at 2.31–2.36 Å
O ×2 at 0.3478 0.1718 0.8600; neighbours 1 C at 1.28 Å, 1 Ni at 2.05 Å, 2 Na at 2.18–2.71 Å
O ×2 at 0.6511 0.6586 0.3981; neighbours 1 C at 1.27 Å, 1 Ni at 2.09 Å, 3 Na at 2.48–3.02 Å
O ×2 at 0.6754 0.1108 0.8739; neighbours 1 C at 1.32 Å, 1 Ni at 1.93 Å, 2 Na at 2.25–2.41 Å
O ×2 at 0.0668 0.4862 0.3325; neighbours 1 As at 1.65 Å, 3 Na at 2.31–2.43 Å
O ×2 at 0.0126 0.7831 0.0851; neighbours 1 As at 1.66 Å, 3 Na at 2.17–2.76 Å
O ×2 at 0.8537 0.1937 0.6234; neighbours 1 C at 1.26 Å, 1 Ni at 2.23 Å, 2 Na at 2.27–2.69 Å
O ×2 at 0.3560 0.0744 0.6850; neighbours 1 C at 1.30 Å, 1 Ni at 1.89 Å, 2 Na at 2.37–2.81 Å
O ×2 at 0.6961 0.3505 0.3720; neighbours 1 C at 1.26 Å, 1 Ni at 2.05 Å, 1 Na at 2.29 Å
O ×2 at 0.5842 0.8642 0.8665; neighbours 1 C at 1.31 Å, 1 Ni at 1.90 Å, 2 Na at 2.40–2.92 Å
O ×2 at 0.2966 0.5405 0.0168; neighbours 1 As at 1.67 Å, 3 Na at 2.20–2.73 Å
O ×2 at 0.9893 0.4759 0.0907; neighbours 1 O at 1.50 Å, 1 As at 1.89 Å, 2 Na at 2.44–2.81 Å
O ×2 at 0.3182 0.1523 0.3858; neighbours 1 C at 1.28 Å, 1 Ni at 2.07 Å, 2 Na at 2.35–2.40 Å
O ×2 at 0.1541 0.9069 0.6354; neighbours 1 C at 1.27 Å, 1 Ni at 2.02 Å, 2 Na at 2.35–3.01 Å
O ×2 at 0.8456 0.8750 0.7050; neighbours 1 C at 1.25 Å, 1 Ni at 2.01 Å, 1 Na at 2.22 Å
Volume 318.5 Å³ per formula unit, formation energy -44.73 eV per formula unit

Na5Ni2C4AsO16
Space group P1 (No. 1), 56 atoms in the conventional cell
Cell: a = 9.563 Å, b = 9.633 Å, c = 9.637 Å, α = 118.49 °, β = 119.28 °, γ = 90.27 °
Na ×1 at 0.7927 0.9493 0.6886; neighbours 6 O at 2.22–3.03 Å
Na ×1 at 0.4317 0.0973 0.4316; neighbours 8 O at 2.22–2.90 Å
Na ×1 at 0.9006 0.6709 0.0082; neighbours 6 O at 2.30–2.70 Å
Na ×1 at 0.8962 0.5439 0.5642; neighbours 7 O at 2.23–3.04 Å
Na ×1 at 0.0807 0.3482 0.9343; neighbours 6 O at 2.30–2.56 Å
Na ×1 at 0.0562 0.2157 0.3417; neighbours 6 O at 2.26–3.03 Å
Na ×1 at 0.6272 0.9118 0.0540; neighbours 7 O at 2.30–3.00 Å
Na ×1 at 0.3255 0.6381 0.9773; neighbours 7 O at 2.23–2.97 Å
Na ×1 at 0.3320 0.1057 0.9932; neighbours 6 O at 2.25–2.55 Å
Na ×1 at 0.0833 0.9034 0.4897; neighbours 6 O at 2.33–2.46 Å
Ni ×1 at 0.4956 0.5038 0.2451; neighbours 6 O at 1.88–2.16 Å
Ni ×1 at 0.4937 0.9995 0.7421; neighbours 6 O at 2.05–2.11 Å
Ni ×1 at 0.4933 0.4995 0.7448; neighbours 6 O at 1.86–2.13 Å
Ni ×1 at 0.9941 0.5026 0.2513; neighbours 6 O at 2.04–2.12 Å
As ×1 at 0.1503 0.8817 0.0210; neighbours 4 O at 1.65–1.70 Å
As ×1 at 0.8775 0.1306 0.5068; neighbours 4 O at 1.66–1.71 Å
C ×1 at 0.6965 0.2822 0.1586; neighbours 3 O at 1.27–1.30 Å
C ×1 at 0.7123 0.3003 0.8336; neighbours 3 O at 1.27–1.29 Å
C ×1 at 0.3430 0.2854 0.8039; neighbours 3 O at 1.27–1.31 Å
C ×1 at 0.7061 0.6473 0.1801; neighbours 3 O at 1.27–1.31 Å
C ×1 at 0.2921 0.3636 0.3181; neighbours 3 O at 1.26–1.31 Å
C ×1 at 0.6412 0.7039 0.6776; neighbours 3 O at 1.27–1.31 Å
C ×1 at 0.2924 0.7192 0.3248; neighbours 3 O at 1.27–1.31 Å
C ×1 at 0.2755 0.7038 0.6672; neighbours 3 O at 1.27–1.31 Å
O ×1 at 0.6607 0.6775 0.5455; neighbours 1 C at 1.28 Å, 1 Ni at 2.13 Å, 2 Na at 2.27–2.57 Å
O ×1 at 0.6897 0.1529 0.7956; neighbours 1 C at 1.27 Å, 1 Ni at 2.06 Å, 2 Na at 2.23–2.90 Å
O ×1 at 0.8464 0.3053 0.1999; neighbours 1 C at 1.27 Å, 1 Ni at 2.06 Å, 2 Na at 2.26–2.91 Å
O ×1 at 0.4118 0.8542 0.4610; neighbours 1 C at 1.27 Å, 1 Ni at 2.05 Å, 2 Na at 2.51–3.03 Å
O ×1 at 0.8540 0.4143 0.9655; neighbours 1 C at 1.28 Å, 1 Ni at 2.06 Å, 2 Na at 2.31–2.38 Å
O ×1 at 0.3538 0.9257 0.1038; neighbours 1 As at 1.66 Å, 4 Na at 2.38–2.87 Å
O ×1 at 0.0531 0.6796 0.8824; neighbours 1 As at 1.65 Å, 3 Na at 2.24–2.41 Å
O ×1 at 0.5844 0.3260 0.7232; neighbours 1 C at 1.29 Å, 1 Ni at 1.86 Å, 1 Na at 2.22 Å
O ×1 at 0.6685 0.4067 0.2666; neighbours 1 C at 1.30 Å, 1 Ni at 1.88 Å, 1 Na at 2.23 Å
O ×1 at 0.3363 0.1422 0.6879; neighbours 1 C at 1.27 Å, 1 Ni at 2.09 Å, 2 Na at 2.46–2.88 Å
O ×1 at 0.8495 0.6539 0.3007; neighbours 1 C at 1.27 Å, 1 Ni at 2.06 Å, 2 Na at 2.43–3.04 Å
O ×1 at 0.0598 0.9979 0.9337; neighbours 1 As at 1.70 Å, 2 Na at 2.31–2.48 Å
O ×1 at 0.1145 0.9748 0.1958; neighbours 1 As at 1.70 Å, 3 Na at 2.31–2.70 Å
O ×1 at 0.4120 0.3618 0.2881; neighbours 1 C at 1.31 Å, 1 Ni at 1.88 Å, 1 Na at 2.43 Å
O ×1 at 0.6388 0.5835 0.7045; neighbours 1 C at 1.31 Å, 1 Ni at 1.89 Å, 1 Na at 2.45 Å
O ×1 at 0.6796 0.6577 0.0419; neighbours 1 C at 1.28 Å, 1 Ni at 2.13 Å, 2 Na at 2.30–2.46 Å
O ×1 at 0.3203 0.3441 0.4506; neighbours 1 C at 1.28 Å, 1 Ni at 2.09 Å, 2 Na at 2.27–2.57 Å
O ×1 at 0.3466 0.4068 0.7788; neighbours 1 C at 1.31 Å, 1 Ni at 1.90 Å, 1 Na at 2.23 Å
O ×1 at 0.5788 0.6408 0.1963; neighbours 1 C at 1.31 Å, 1 Ni at 1.88 Å, 1 Na at 2.30 Å
O ×1 at 0.9632 0.0697 0.6565; neighbours 1 As at 1.66 Å, 3 Na at 2.22–2.42 Å
O ×1 at 0.8956 0.0229 0.3248; neighbours 1 As at 1.66 Å, 3 Na at 2.30–2.46 Å
O ×1 at 0.1507 0.3696 0.2100; neighbours 1 C at 1.26 Å, 1 Ni at 2.04 Å, 2 Na at 2.30–2.74 Å
O ×1 at 0.6405 0.8456 0.7886; neighbours 1 C at 1.27 Å, 1 Ni at 2.10 Å, 2 Na at 2.39–2.51 Å
O ×1 at 0.3142 0.5964 0.2040; neighbours 1 C at 1.31 Å, 1 Ni at 1.91 Å, 2 Na at 2.41–2.45 Å
O ×1 at 0.4020 0.6789 0.7833; neighbours 1 C at 1.31 Å, 1 Ni at 1.90 Å, 2 Na at 2.31–2.49 Å
O ×1 at 0.9509 0.3392 0.6252; neighbours 1 As at 1.69 Å, 2 Na at 2.31–2.56 Å
O ×1 at 0.6749 0.1351 0.4317; neighbours 1 As at 1.71 Å, 2 Na at 2.35–3.00 Å
O ×1 at 0.1363 0.5886 0.5346; neighbours 1 C at 1.27 Å, 1 Ni at 2.05 Å, 2 Na at 2.51–3.03 Å
O ×1 at 0.5818 0.1418 0.0255; neighbours 1 C at 1.28 Å, 1 Ni at 2.05 Å, 2 Na at 2.25–2.38 Å
O ×1 at 0.2975 0.8513 0.7024; neighbours 1 C at 1.28 Å, 1 Ni at 2.11 Å, 2 Na at 2.35–2.55 Å
O ×1 at 0.1441 0.6981 0.2905; neighbours 1 C at 1.28 Å, 1 Ni at 2.12 Å, 2 Na at 2.33–2.45 Å
O ×1 at 0.3335 0.3158 0.9435; neighbours 1 C at 1.28 Å, 1 Ni at 2.16 Å, 3 Na at 2.29–2.97 Å
Volume 323.5 Å³ per formula unit, formation energy -44.33 eV per formula unit

Na3NiCAsO7
Space group P2_1/m (No. 11), 26 atoms in the conventional cell
Cell: a = 5.131 Å, b = 6.705 Å, c = 8.937 Å, β = 90.89 °
Na ×2 at 0.2697 0.2500 0.9204; neighbours 6 O at 2.31–2.71 Å
Na ×4 at 0.7491 0.0042 0.7401; neighbours 7 O at 2.26–2.79 Å
Ni ×2 at 0.2827 0.7500 0.6581; neighbours 6 O at 2.02–2.24 Å
As ×2 at 0.2043 0.2500 0.5829; neighbours 4 O at 1.67–1.69 Å
C ×2 at 0.2197 0.7500 0.9395; neighbours 3 O at 1.28 Å
O ×2 at 0.7981 0.2500 0.9179; neighbours 1 C at 1.28 Å, 4 Na at 2.30–2.71 Å
O ×2 at 0.4445 0.7500 0.8771; neighbours 1 C at 1.29 Å, 1 Ni at 2.11 Å, 3 Na at 2.31–2.63 Å
O ×2 at 0.0152 0.7500 0.8543; neighbours 1 C at 1.29 Å, 1 Ni at 2.24 Å, 3 Na at 2.40–2.51 Å
O ×2 at 0.8784 0.2500 0.5515; neighbours 1 As at 1.69 Å, 1 Ni at 2.04 Å, 2 Na at 2.46 Å
O ×2 at 0.6510 0.7500 0.5828; neighbours 1 As at 1.67 Å, 1 Ni at 2.02 Å, 2 Na at 2.26 Å
O ×4 at 0.2822 0.0535 0.6925; neighbours 1 As at 1.69 Å, 1 Ni at 2.06 Å, 3 Na at 2.43–2.79 Å
Volume 153.7 Å³ per formula unit, formation energy -23.81 eV per formula unit

Na2NiCAsO7
Space group P2_1/m (No. 11), 24 atoms in the conventional cell
Cell: a = 5.063 Å, b = 6.824 Å, c = 8.682 Å, β = 92.07 °
Na ×4 at 0.2446 0.5122 0.2569; neighbours 7 O at 2.28–2.88 Å
Ni ×2 at 0.7910 0.2500 0.1573; neighbours 6 O at 1.88–2.07 Å
As ×2 at 0.7146 0.7500 0.0830; neighbours 4 O at 1.67–1.72 Å
C ×2 at 0.7153 0.2500 0.4219; neighbours 3 O at 1.23–1.31 Å
O ×2 at 0.3166 0.7500 0.4388; neighbours 1 C at 1.23 Å, 2 Na at 2.28 Å
O ×2 at 0.9452 0.2500 0.3579; neighbours 1 C at 1.31 Å, 1 Ni at 1.88 Å, 2 Na at 2.52 Å
O ×2 at 0.5279 0.2500 0.3152; neighbours 1 C at 1.30 Å, 1 Ni at 1.95 Å, 2 Na at 2.34 Å
O ×4 at 0.7935 0.9484 0.1866; neighbours 1 As at 1.67 Å, 1 Ni at 2.07 Å, 2 Na at 2.36–2.88 Å
O ×2 at 0.1445 0.2500 0.0899; neighbours 1 As at 1.68 Å, 1 Ni at 1.90 Å, 2 Na at 2.35 Å
O ×2 at 0.3798 0.7500 0.0444; neighbours 1 As at 1.72 Å, 1 Ni at 1.93 Å, 2 Na at 2.57 Å
Volume 149.9 Å³ per formula unit, formation energy -19.48 eV per formula unit

Na2CAsPO7
Space group P2_1 (No. 4), 24 atoms in the conventional cell
Cell: a = 5.381 Å, b = 6.637 Å, c = 9.202 Å, β = 93.60 °
Na ×2 at 0.7261 0.4873 0.7854; neighbours 6 O at 2.26–2.70 Å
Na ×2 at 0.7242 0.0100 0.7750; neighbours 6 O at 2.32–2.61 Å
As ×2 at 0.1456 0.7266 0.6307; neighbours 3 O at 1.82–1.88 Å
P ×2 at 0.2361 0.2536 0.6034; neighbours 4 O at 1.49–1.61 Å
C ×2 at 0.2571 0.7455 0.9090; neighbours 3 O at 1.23–1.37 Å
O ×2 at 0.7745 0.2475 0.9594; neighbours 1 C at 1.23 Å, 2 Na at 2.26–2.32 Å
O ×2 at 0.0470 0.7469 0.8162; neighbours 1 C at 1.37 Å, 1 As at 1.82 Å, 2 Na at 2.44–2.48 Å
O ×2 at 0.4590 0.7409 0.8460; neighbours 1 C at 1.26 Å, 2 Na at 2.30–2.40 Å
O ×2 at 0.0946 0.0798 0.6625; neighbours 1 P at 1.50 Å, 1 Na at 2.35 Å
O ×2 at 0.0992 0.4485 0.6544; neighbours 1 P at 1.58 Å, 1 As at 1.88 Å, 1 Na at 2.42 Å
O ×2 at 0.8147 0.7514 0.5708; neighbours 1 P at 1.61 Å, 1 As at 1.84 Å, 2 Na at 2.61–2.70 Å
O ×2 at 0.5096 0.2619 0.6381; neighbours 1 P at 1.49 Å, 2 Na at 2.29–2.35 Å
Volume 164.0 Å³ per formula unit, formation energy -24.02 eV per formula unit